Crystal structure (computed, from a machine-learned potential, ±0.05 eV/atom)

Mg16HSi8O32
Space group Pmm2 (No. 25), 57 atoms in the conventional cell
Cell: a = 5.701 Å, b = 11.461 Å, c = 8.247 Å
Mg ×4; neighbours 6 O at 2.01–2.14 Å
Mg ×2; neighbours 6 O at 2.04–2.14 Å
Mg ×1; neighbours 6 O at 2.05–2.11 Å
Mg ×1; neighbours 6 O at 2.01–2.35 Å
Mg ×4; neighbours 6 O at 2.04–2.12 Å
Mg ×2; neighbours 6 O at 2.04–2.12 Å
Mg ×1; neighbours 6 O at 2.03–2.09 Å
Mg ×1; neighbours 6 O at 2.03–2.10 Å
Si ×2; neighbours 4 O at 1.63–1.69 Å
Si ×2; neighbours 4 O at 1.63–1.70 Å
Si ×2; neighbours 4 O at 1.64–1.71 Å
Si ×2; neighbours 4 O at 1.64–1.70 Å
H ×1; neighbours 1 O at 0.98 Å
O ×4; neighbours 1 Si at 1.63 Å, 3 Mg at 2.04–2.12 Å
O ×4; neighbours 1 Si at 1.63 Å, 3 Mg at 2.04–2.12 Å
O ×2; neighbours 1 Si at 1.64 Å, 3 Mg at 2.10–2.14 Å
O ×2; neighbours 1 Si at 1.64 Å, 3 Mg at 2.10–2.13 Å
O ×1; neighbours 5 Mg at 2.04 Å
O ×1; neighbours 1 H at 0.98 Å, 5 Mg at 2.11–2.35 Å
O ×1; neighbours 2 Si at 1.70 Å, 1 Mg at 2.11 Å
O ×1; neighbours 2 Si at 1.71 Å, 1 Mg at 2.01 Å
O ×1; neighbours 2 Si at 1.69 Å, 1 Mg at 2.10 Å
O ×1; neighbours 2 Si at 1.70 Å, 1 Mg at 2.09 Å
O ×1; neighbours 5 Mg at 2.01–2.03 Å
O ×1; neighbours 5 Mg at 2.01–2.03 Å
O ×2; neighbours 1 Si at 1.64 Å, 3 Mg at 2.04–2.14 Å
O ×2; neighbours 1 Si at 1.65 Å, 3 Mg at 2.10–2.12 Å
O ×4; neighbours 1 Si at 1.65 Å, 3 Mg at 2.06–2.08 Å
O ×4; neighbours 1 Si at 1.64 Å, 3 Mg at 2.06–2.12 Å
Volume 538.8 Å³ per formula unit, formation energy -3.077 eV/atom

Crystal structures (±5 kJ/mol per atom)

Sr2MgH8O6
Space group P1 (No. 1), 17 atoms in the conventional cell
Cell: a = 3.660 Å, b = 6.465 Å, c = 9.004 Å, α = 75.21 °, β = 89.97 °, γ = 89.55 °
Sr ×1 at 0.9998 0.6682 0.7222; neighbours 8 O at 2.54–3.25 Å
Sr ×1 at 0.9993 0.2663 0.0989; neighbours 6 O at 2.50–3.37 Å
Mg ×1 at 0.4915 0.4932 0.3806; neighbours 1 O at 1.95 Å
H ×1 at 0.2037 0.0860 0.8083; neighbours 1 O at 0.99 Å
H ×1 at 0.7886 0.0850 0.8096; neighbours 1 O at 0.99 Å
H ×1 at 0.7976 0.9346 0.3702; neighbours 1 O at 0.98 Å
H ×1 at 0.2127 0.9359 0.3702; neighbours 1 O at 0.98 Å
H ×1 at 0.4934 0.0343 0.6164; neighbours 1 O at 0.96 Å
H ×1 at 0.5052 0.8809 0.1755; neighbours 1 O at 0.97 Å
H ×1 at 0.5126 0.3547 0.6607; neighbours 1 O at 0.96 Å
H ×1 at 0.4951 0.6098 0.0038; neighbours 1 O at 0.97 Å
O ×1 at 0.9954 0.1515 0.8512; neighbours 2 H at 0.99 Å, 2 Sr at 2.52–3.25 Å
O ×1 at 0.0055 0.9044 0.4419; neighbours 2 H at 0.98 Å, 2 Sr at 2.59–3.37 Å
O ×1 at 0.4973 0.9524 0.7221; neighbours 1 H at 0.96 Å, 2 Sr at 2.59 Å
O ×1 at 0.5034 0.0105 0.2106; neighbours 1 H at 0.97 Å, 2 Sr at 2.50 Å
O ×1 at 0.5016 0.4985 0.5961; neighbours 1 H at 0.96 Å, 1 Mg at 1.95 Å, 2 Sr at 2.54 Å
O ×1 at 0.4972 0.5090 0.9407; neighbours 1 H at 0.97 Å, 4 Sr at 2.59–2.70 Å
Volume 206.0 Å³ per formula unit, formation energy -2507 kJ/mol

---

MgH12TeO9
Space group P1 (No. 1), 23 atoms in the conventional cell
Cell: a = 5.361 Å, b = 7.894 Å, c = 8.001 Å, α = 62.94 °, β = 72.33 °, γ = 72.07 °
Mg ×1 at 0.8585 0.2548 0.8716; neighbours 4 O at 1.91–1.98 Å
Te ×1 at 0.8158 0.7695 0.1415; neighbours 4 O at 1.82–2.03 Å
H ×1 at 0.7973 0.0439 0.7035; neighbours 1 O at 1.02 Å
H ×1 at 0.7068 0.5707 0.9367; neighbours 1 O at 0.97 Å
H ×1 at 0.7565 0.3367 0.5541; neighbours 1 O at 0.96 Å
H ×1 at 0.3762 0.3138 0.7211; neighbours 1 O at 1.00 Å
H ×1 at 0.1732 0.7346 0.8688; neighbours 1 O at 0.97 Å
H ×1 at 0.3703 0.0757 0.4336
H ×1 at 0.1840 0.7810 0.3908; neighbours 1 O at 0.98 Å
H ×1 at 0.3569 0.1091 0.5100
H ×1 at 0.1477 0.4962 0.6385; neighbours 1 O at 0.99 Å
H ×1 at 0.3270 0.9470 0.1081; neighbours 1 O at 0.97 Å
H ×1 at 0.4495 0.4956 0.0028; neighbours 1 O at 0.99 Å
H ×1 at 0.9493 0.7943 0.5586; neighbours 1 O at 0.97 Å
O ×1 at 0.1793 0.3636 0.7380; neighbours 2 H at 0.99 Å, 1 Mg at 1.95 Å
O ×1 at 0.8639 0.8989 0.7373; neighbours 1 H at 1.02 Å, 1 O at 1.45 Å
O ×1 at 0.9355 0.9935 0.0529; neighbours 1 Te at 1.82 Å, 1 Mg at 1.91 Å
O ×1 at 0.6736 0.8238 0.9120; neighbours 1 O at 1.45 Å, 1 Te at 2.02 Å
O ×1 at 0.6455 0.4523 0.9742; neighbours 2 H at 0.97–0.99 Å, 1 Mg at 1.98 Å
O ×1 at 0.6975 0.2554 0.6850; neighbours 1 H at 0.96 Å, 1 Mg at 1.94 Å
O ×1 at 0.4260 0.8888 0.2110; neighbours 1 H at 0.97 Å, 1 Te at 2.03 Å
O ×1 at 0.1539 0.6476 0.0028; neighbours 1 H at 0.97 Å, 1 Te at 2.03 Å
O ×1 at 0.0377 0.7171 0.4833; neighbours 2 H at 0.97 Å
Volume 281.5 Å³ per formula unit, formation energy -2332 kJ/mol

---

MgTi6H4O14
Space group P1 (No. 1), 25 atoms in the conventional cell
Cell: a = 3.788 Å, b = 7.674 Å, c = 9.526 Å, α = 77.37 °, β = 89.80 °, γ = 89.34 °
Mg ×1 at 0.7795 0.5912 0.0151; neighbours 5 O at 1.93–2.06 Å
Ti ×1 at 0.7780 0.4469 0.7651; neighbours 6 O at 1.77–2.21 Å
Ti ×1 at 0.2816 0.5392 0.2371; neighbours 6 O at 1.86–2.12 Å
Ti ×1 at 0.7861 0.3250 0.4829; neighbours 6 O at 1.71–2.44 Å
Ti ×1 at 0.2791 0.6710 0.5166; neighbours 6 O at 1.72–2.27 Å
Ti ×1 at 0.7877 0.2303 0.1829; neighbours 6 O at 1.94–2.20 Å
Ti ×1 at 0.2729 0.7744 0.7941; neighbours 6 O at 1.95–2.32 Å
H ×1 at 0.5933 0.8941 0.2063; neighbours 1 O at 0.99 Å
H ×1 at 0.9948 0.8898 0.2190; neighbours 1 O at 1.00 Å
H ×1 at 0.0677 0.0079 0.9492; neighbours 1 O at 0.97 Å
H ×1 at 0.0402 0.1043 0.7860; neighbours 1 O at 1.00 Å
O ×1 at 0.7867 0.3567 0.9527; neighbours 2 Ti at 1.77–2.20 Å, 1 Mg at 2.01 Å
O ×1 at 0.2776 0.6566 0.0396; neighbours 2 Ti at 1.90–2.32 Å, 2 Mg at 1.99 Å
O ×1 at 0.7978 0.2503 0.6817; neighbours 2 Ti at 1.85 Å
O ×1 at 0.2840 0.7456 0.3086; neighbours 2 Ti at 1.86–1.94 Å
O ×1 at 0.7903 0.1497 0.3995; neighbours 2 Ti at 1.71–2.02 Å
O ×1 at 0.2759 0.8620 0.5838; neighbours 2 Ti at 1.72–1.97 Å
O ×1 at 0.8019 0.9579 0.1592; neighbours 2 H at 0.99 Å, 1 Ti at 2.15 Å
O ×1 at 0.1756 0.0128 0.8563; neighbours 2 H at 0.97–1.00 Å, 1 Ti at 2.07 Å
O ×1 at 0.7720 0.7117 0.8146; neighbours 1 Mg at 1.93 Å, 3 Ti at 1.95–2.18 Å
O ×1 at 0.2874 0.2866 0.1811; neighbours 3 Ti at 1.94–2.12 Å
O ×1 at 0.7796 0.5919 0.5374; neighbours 4 Ti at 1.98–2.22 Å
O ×1 at 0.2843 0.4079 0.4436; neighbours 4 Ti at 2.00–2.27 Å
O ×1 at 0.7826 0.4943 0.2343; neighbours 4 Ti at 1.93–2.44 Å, 1 Mg at 2.06 Å
O ×1 at 0.2788 0.5218 0.7298; neighbours 4 Ti at 1.98–2.16 Å
Volume 270.2 Å³ per formula unit, formation energy -6309 kJ/mol

---

MgTi6H4O14
Space group P1 (No. 1), 25 atoms in the conventional cell
Cell: a = 3.873 Å, b = 7.183 Å, c = 9.192 Å, α = 79.88 °, β = 89.80 °, γ = 88.82 °
Mg ×1 at 0.7283 0.9764 0.6102; neighbours 5 O at 2.04–2.11 Å
Ti ×1 at 0.7432 0.4768 0.7768; neighbours 6 O at 1.77–2.31 Å, 2 Ti at 2.85 Å
Ti ×1 at 0.2516 0.5163 0.2121; neighbours 6 O at 1.81–2.15 Å, 2 Ti at 2.86 Å
Ti ×1 at 0.7577 0.3494 0.4705; neighbours 6 O at 1.75–2.20 Å
Ti ×1 at 0.2442 0.6787 0.5099; neighbours 6 O at 1.85–2.14 Å
Ti ×1 at 0.7614 0.2407 0.1623; neighbours 6 O at 1.89–2.21 Å, 2 Ti at 2.86 Å
Ti ×1 at 0.2313 0.7466 0.8357; neighbours 6 O at 1.79–2.19 Å, 2 Ti at 2.85 Å
H ×1 at 0.6205 0.9075 0.1243; neighbours 1 O at 0.97 Å
H ×1 at 0.0653 0.8623 0.2453; neighbours 1 O at 1.02 Å
H ×1 at 0.0496 0.0130 0.9735; neighbours 1 O at 1.00 Å
H ×1 at 0.0841 0.1240 0.8111; neighbours 1 O at 0.97 Å
O ×1 at 0.7573 0.3553 0.9614; neighbours 2 Ti at 1.77–1.89 Å
O ×1 at 0.2499 0.6625 0.0309; neighbours 2 Ti at 1.79 Å
O ×1 at 0.7633 0.2473 0.6678; neighbours 2 Ti at 1.83–2.07 Å, 1 Mg at 2.11 Å
O ×1 at 0.2276 0.7668 0.3077; neighbours 1 H at 1.02 Å, 2 Ti at 1.86–2.14 Å
O ×1 at 0.7546 0.1363 0.4029; neighbours 2 Ti at 1.75–2.21 Å, 1 Mg at 2.05 Å
O ×1 at 0.2328 0.8860 0.6043; neighbours 2 Ti at 1.85–2.19 Å, 2 Mg at 2.04 Å
O ×1 at 0.8243 0.9811 0.1300; neighbours 1 H at 0.97 Å, 1 Ti at 1.95 Å
O ×1 at 0.1925 0.0232 0.8819; neighbours 2 H at 0.97–1.00 Å, 1 Ti at 2.11 Å
O ×1 at 0.7325 0.7584 0.7977; neighbours 3 Ti at 1.96–2.06 Å, 1 Mg at 2.11 Å
O ×1 at 0.2616 0.2514 0.1817; neighbours 3 Ti at 1.94–1.97 Å
O ×1 at 0.7413 0.6305 0.5338; neighbours 4 Ti at 1.96–2.31 Å
O ×1 at 0.2541 0.4215 0.4473; neighbours 4 Ti at 2.00–2.15 Å
O ×1 at 0.7521 0.4835 0.2488; neighbours 4 Ti at 1.97–2.10 Å
O ×1 at 0.2425 0.5233 0.7311; neighbours 4 Ti at 1.99–2.14 Å
Volume 251.7 Å³ per formula unit, formation energy -6422 kJ/mol

---

MgV6H6O18
Space group P1 (No. 1), 31 atoms in the conventional cell
Cell: a = 5.009 Å, b = 7.762 Å, c = 9.260 Å, α = 87.31 °, β = 87.38 °, γ = 74.36 °
Mg ×1 at 0.9350 0.3526 0.5620; neighbours 5 O at 1.97–2.15 Å
V ×1 at 0.5385 0.1526 0.4116; neighbours 5 O at 1.63–1.95 Å
V ×1 at 0.4615 0.8245 0.9245; neighbours 5 O at 1.66–1.98 Å
V ×1 at 0.4981 0.7937 0.5508; neighbours 5 O at 1.67–1.92 Å
V ×1 at 0.5439 0.1661 0.0426; neighbours 5 O at 1.65–1.92 Å
V ×1 at 0.1072 0.0439 0.2432; neighbours 6 O at 1.62–2.14 Å
V ×1 at 0.9103 0.9419 0.7261; neighbours 6 O at 1.63–2.14 Å
H ×1 at 0.8487 0.5715 0.7684; neighbours 1 O at 0.98 Å
H ×1 at 0.7800 0.5831 0.1396; neighbours 1 O at 1.02 Å
H ×1 at 0.9450 0.6918 0.2319; neighbours 1 O at 1.02 Å
H ×1 at 0.7877 0.5686 0.3191; neighbours 1 O at 1.00 Å
H ×1 at 0.0909 0.4088 0.8256; neighbours 1 O at 0.97 Å
H ×1 at 0.4430 0.4700 0.9710; neighbours 1 O at 0.99 Å
O ×1 at 0.3808 0.9511 0.3899; neighbours 3 V at 1.89–1.95 Å
O ×1 at 0.6269 0.0270 0.8812; neighbours 3 V at 1.85–1.98 Å
O ×1 at 0.6717 0.9847 0.5596; neighbours 3 V at 1.86–1.96 Å
O ×1 at 0.3817 0.9714 0.0852; neighbours 3 V at 1.88–1.96 Å
O ×1 at 0.8532 0.2103 0.3829; neighbours 2 V at 1.76–2.02 Å, 1 Mg at 2.15 Å
O ×1 at 0.1432 0.8167 0.8835; neighbours 2 V at 1.67–1.96 Å
O ×1 at 0.1874 0.7689 0.6064; neighbours 2 V at 1.67–1.99 Å
O ×1 at 0.8502 0.1838 0.0858; neighbours 2 V at 1.65–2.06 Å
O ×1 at 0.3832 0.2129 0.2309; neighbours 3 V at 1.86–2.14 Å
O ×1 at 0.6418 0.7689 0.7418; neighbours 3 V at 1.89–2.14 Å
O ×1 at 0.9693 0.8768 0.2525; neighbours 1 V at 1.62 Å
O ×1 at 0.0163 0.1186 0.6830; neighbours 1 V at 1.63 Å, 1 Mg at 2.04 Å
O ×1 at 0.3377 0.3154 0.5034; neighbours 1 V at 1.63 Å, 1 Mg at 2.01 Å
O ×1 at 0.6040 0.6314 0.0096; neighbours 1 V at 1.66 Å
O ×1 at 0.6916 0.5965 0.4874; neighbours 1 V at 1.69 Å, 1 Mg at 2.06 Å
O ×1 at 0.3623 0.3690 0.9572; neighbours 1 H at 0.99 Å, 1 V at 1.76 Å
O ×1 at 0.8992 0.5725 0.2274; neighbours 3 H at 1.00–1.02 Å
O ×1 at 0.9471 0.4457 0.7551; neighbours 2 H at 0.97 Å, 1 Mg at 1.97 Å
Volume 346.1 Å³ per formula unit, formation energy -6061 kJ/mol

---

Mg2OsH6
Space group Fm-3m (No. 225), 36 atoms in the conventional cell
Cell: a = 6.599 Å
Mg ×8 at 0.2500 0.7500 0.7500; neighbours 12 H at 2.33 Å
H ×24 at 0.0000 0.5000 0.7449; neighbours 1 Os at 1.68 Å, 4 Mg at 2.33 Å
Os ×4 at 0.5000 0.0000 0.0000; neighbours 6 H at 1.68 Å
Volume 71.8 Å³ per formula unit, formation energy -304 kJ/mol
Same arrangement of atoms: K2TaCl6, K2VCl6, Rb2ZrCl6, K2HfF6